Relaxed crystal structures (calculated, ±0.05 eV per atom)

### ScRuGa2
Space group Fm-3m (No. 225), 16 atoms in the conventional cell
Cell: a = 6.246 Å
Sc ×4; neighbours 8 Ga at 2.70 Å, 6 Ru at 3.12 Å
Ga ×8; neighbours 4 Sc at 2.70 Å, 4 Ru at 2.70 Å
Ru ×4; neighbours 8 Ga at 2.70 Å, 6 Sc at 3.12 Å
Volume 60.9 Å³ per formula unit, formation energy -2.17 eV per formula unit

### Na7Y2Si3Ge2P3O24
Space group P1 (No. 1), 123 atoms in the conventional cell
Cell: a = 8.804 Å, b = 8.823 Å, c = 21.490 Å, α = 90.28 °, β = 91.38 °, γ = 119.47 °
Na: neighbours 6 to 9 O at 2.23–3.05 Å
Y: neighbours 7 O at 2.08–3.08 Å
Si: neighbours 4 O at 1.59–1.69 Å
Ge: neighbours 5 to 6 O at 1.77–2.15 Å
P: neighbours 4 O at 1.50–1.59 Å
O: neighbours 0 to 1 P at 1.50–1.59 Å, 0 to 1 Ge at 1.77–2.15 Å, 0 to 3 Na at 2.23–3.05 Å, 0 to 1 Si at 1.59–1.69 Å, 0 to 2 Y at 2.08–3.08 Å
Volume 484.2 Å³ per formula unit, formation energy -112.68 eV per formula unit